## Lowest-energy products of mixtures of solids, 0 K (computed)

BBr3 + TbBr3: no products of lower energy found
KF + Rb: no products of lower energy found
BeI2 + TcI4: no products of lower energy found
WBr6 + 3 Fe = W + 3 FeBr2   −4.20 ± 0.2 eV